# Relaxed crystal structures (computed, ±1.2 kcal/mol per atom)

NiAl2O4
Space group Cm (No. 8), 140 atoms in the conventional cell
Cell: a = 9.847 Å, b = 5.692 Å, c = 23.271 Å, β = 98.14 °
Al ×2 at 0.4979 0.5000 0.0019
Al ×4 at 0.9530 0.2458 0.1004
Al ×2 at 0.9059 0.5000 0.2023
Al ×2 at 0.9754 0.5000 0.4275
Al ×4 at 0.8582 0.7481 0.3007
Al ×2 at 0.2356 0.5000 0.1760
Al ×2 at 0.3685 0.5000 0.6261
Al ×4 at 0.2521 0.7498 0.4999
Al ×2 at 0.1356 0.0000 0.3732
Al ×2 at 0.2617 0.0000 0.8244
Al ×4 at 0.6457 0.7500 0.6992
Al ×2 at 0.5294 0.0000 0.5731
Al ×4 at 0.5418 0.2481 0.8985
Al ×2 at 0.4235 0.5000 0.7729
Al ×2 at 0.3266 0.0000 0.9761
Ni ×2 at 0.1722 0.5000 0.0231
Ni ×2 at 0.0812 0.0000 0.2271
Ni ×2 at 0.6991 0.5000 0.1002
Ni ×2 at 0.3054 0.5000 0.3998
Ni ×2 at 0.1061 0.5000 0.3007
Ni ×2 at 0.1992 0.0000 0.5998
Ni ×2 at 0.0023 0.0000 0.5001
Ni ×2 at 0.7911 0.0000 0.8990
Ni ×2 at 0.5931 0.0000 0.7995
Ni ×2 at 0.3961 0.0000 0.6994
O ×4 at 0.0831 0.7689 0.0500
O ×2 at 0.0391 0.0000 0.1438
O ×2 at 0.3667 0.5000 0.0536
O ×4 at 0.9894 0.2710 0.2511
O ×2 at 0.0466 0.5000 0.1490
O ×4 at 0.3150 0.7601 0.1509
O ×2 at 0.8606 0.5000 0.0541
O ×2 at 0.9496 0.5000 0.3501
O ×2 at 0.7780 0.5000 0.2542
O ×4 at 0.8939 0.7482 0.4538
O ×2 at 0.4540 0.5000 0.3455
O ×2 at 0.2659 0.5000 0.2536
O ×4 at 0.2163 0.2471 0.3468
O ×2 at 0.3426 0.5000 0.5478
O ×2 at 0.1582 0.5000 0.4542
O ×2 at 0.3470 0.0000 0.5465
O ×4 at 0.2877 0.7472 0.6531
O ×2 at 0.1619 0.0000 0.4524
O ×4 at 0.1108 0.7475 0.5469
O ×2 at 0.2357 0.0000 0.7463
O ×2 at 0.0508 0.0000 0.6534
O ×4 at 0.6833 0.7455 0.8522
O ×2 at 0.7411 0.0000 0.7463
O ×4 at 0.5046 0.7477 0.7465
O ×2 at 0.5559 0.0000 0.6522
O ×2 at 0.6262 0.0000 0.9393
O ×2 at 0.4412 0.0000 0.8526
O ×2 at 0.1366 0.0000 0.9494
O ×4 at 0.4055 0.2610 0.9505
O ×2 at 0.4522 0.5000 0.8525
Volume 64.6 Å³ per formula unit, formation energy -458 kcal/mol

---

ScVO3
Space group Pnma (No. 62), 20 atoms in the conventional cell
Cell: a = 5.439 Å, b = 7.384 Å, c = 5.040 Å
Sc ×4 at 0.0724 0.2500 0.9766
V ×4 at 0.0000 0.0000 0.5000
O ×4 at 0.0651 0.7500 0.6420
O ×8 at 0.1835 0.5704 0.1855
Volume 50.6 Å³ per formula unit, formation energy -373 kcal/mol

---

MnH6C2O6
Space group P2_1/c (No. 14), 60 atoms in the conventional cell
Cell: a = 8.767 Å, b = 7.140 Å, c = 9.598 Å, β = 97.77 °
Mn ×2 at 0.0000 0.0000 0.0000
Mn ×2 at 0.5000 0.5000 0.0000
H ×4 at 0.9614 0.6545 0.2240
H ×4 at 0.2016 0.1051 0.2353
H ×4 at 0.7035 0.9026 0.0136
H ×4 at 0.4205 0.7309 0.7361
H ×4 at 0.8316 0.9678 0.3812
H ×4 at 0.2665 0.6156 0.4529
C ×4 at 0.8297 0.1072 0.4289
C ×4 at 0.4701 0.2929 0.7178
O ×4 at 0.7172 0.3518 0.9926
O ×4 at 0.7726 0.5108 0.5704
O ×4 at 0.9395 0.2157 0.4152
O ×4 at 0.4178 0.2525 0.0938
O ×4 at 0.5958 0.5961 0.2082
O ×4 at 0.9059 0.8748 0.8031
Volume 148.8 Å³ per formula unit, formation energy -420 kcal/mol

---

Ba13Nb14O42
Space group P-1 (No. 2), 69 atoms in the conventional cell
Cell: a = 9.091 Å, b = 9.961 Å, c = 11.500 Å, α = 106.78 °, β = 108.43 °, γ = 90.00 °
Ba ×2 at 0.8584 0.7175 0.1405
Ba ×2 at 0.4234 0.8591 0.0703
Ba ×2 at 0.4278 0.8577 0.5717
Ba ×2 at 0.8591 0.7183 0.6480
Ba ×2 at 0.7138 0.4283 0.2852
Ba ×2 at 0.2851 0.5714 0.2138
Ba ×1 at 0.0000 0.0000 0.5000
Nb ×2 at 0.2113 0.9295 0.2819
Nb ×2 at 0.6427 0.7866 0.3572
Nb ×2 at 0.9296 0.3534 0.0705
Nb ×2 at 0.0710 0.6429 0.4282
Nb ×2 at 0.7876 0.0707 0.2113
Nb ×2 at 0.3536 0.2116 0.1412
Nb ×1 at 0.5000 0.5000 0.5000
Nb ×1 at 0.5000 0.5000 0.0000
O ×2 at 0.7090 0.9275 0.0362
O ×2 at 0.7142 0.9289 0.2856
O ×2 at 0.8570 0.7147 0.3928
O ×2 at 0.4284 0.8576 0.3213
O ×2 at 0.7144 0.4288 0.0356
O ×2 at 0.7146 0.9287 0.5360
O ×2 at 0.0000 0.5000 0.2500
O ×2 at 0.5714 0.6431 0.1787
O ×2 at 0.1449 0.7821 0.1088
O ×2 at 0.1424 0.7859 0.3568
O ×2 at 0.4289 0.3572 0.0715
O ×2 at 0.7096 0.9273 0.7822
O ×1 at 0.0000 0.5000 0.5000
O ×2 at 0.5715 0.6433 0.4287
O ×2 at 0.8547 0.2183 0.1453
O ×2 at 0.7144 0.4287 0.5359
O ×2 at 0.5715 0.1430 0.1786
O ×2 at 0.8543 0.7093 0.8911
O ×2 at 0.1427 0.7855 0.6072
O ×2 at 0.9996 0.0001 0.2537
O ×2 at 0.4287 0.3570 0.3215
O ×1 at 0.0000 0.5000 0.0000
Volume 941.1 Å³ per formula unit, formation energy -4993 kcal/mol